Isostructural GCo2B2, G = Nd, Sm, Gd, Tb, Dy, Ho and Er, I4/mmm (No. 139) (calculated, machine-learned potential, ±0.05 eV/atom)

compound: NdCo2B2, SmCo2B2, GdCo2B2, TbCo2B2, DyCo2B2, HoCo2B2, ErCo2B2
a (Å): 3.581, 3.569, 3.562, 3.555, 3.548, 3.542, 3.536
c (Å): 9.785, 9.625, 9.484, 9.371, 9.294, 9.226, 9.156
volume per formula unit (Å³): 62.7, 61.3, 60.2, 59.2, 58.5, 57.9, 57.2
G–B distance (Å): 2.97, 2.94, 2.90, 2.88, 2.86, 2.84, 2.83
formation energy from the elements (eV/atom): -0.470, -0.489, -0.501, -0.517, -0.527, -0.533, -0.539